Crystal structures (calculated, ±0.07 eV/atom)

Na3GaHfSiP2O12
Space group Cc (No. 9), 240 atoms in the conventional cell
Cell: a = 15.320 Å, b = 8.835 Å, c = 21.781 Å, β = 90.13 °
Na ×4 at 0.5018 0.4981 0.5030
Na ×4 at 0.8332 0.4961 0.1713
Na ×4 at 0.6564 0.0414 0.8384
Na ×4 at 0.5019 0.8631 0.7541
Na ×4 at 0.8137 0.8163 0.7615
Na ×4 at 0.8309 0.8613 0.4263
Na ×4 at 0.6527 0.2995 0.4056
Na ×4 at 0.8532 0.8244 0.0796
Na ×4 at 0.6687 0.3636 0.0918
Hf ×4 at 0.9986 0.0044 0.3535
Hf ×4 at 0.8366 0.5027 0.0214
Hf ×4 at 0.6673 0.9994 0.6868
Ga ×4 at 0.5030 0.4942 0.6461
Ga ×4 at 0.8278 0.4951 0.3150
Ga ×4 at 0.6712 0.9952 0.9817
Si ×4 at 0.6483 0.6390 0.7477
Si ×4 at 0.8297 0.1994 0.4173
Si ×4 at 0.8201 0.1419 0.0837
P ×4 at 0.8546 0.1575 0.7469
P ×4 at 0.9968 0.7089 0.7480
P ×4 at 0.6883 0.6460 0.4203
P ×4 at 0.9808 0.6312 0.4104
P ×4 at 0.5243 0.1449 0.0837
P ×4 at 0.6616 0.7066 0.0769
O ×4 at 0.9084 0.1236 0.6896
O ×4 at 0.9898 0.8136 0.6934
O ×4 at 0.5998 0.5824 0.6860
O ×4 at 0.5868 0.3861 0.3072
O ×4 at 0.5044 0.6987 0.3075
O ×4 at 0.8955 0.9223 0.3032
O ×4 at 0.7520 0.6185 0.3676
O ×4 at 0.8190 0.3093 0.3584
O ×4 at 0.9393 0.5734 0.3512
O ×4 at 0.9188 0.3993 0.9643
O ×4 at 0.8374 0.7031 0.9798
O ×4 at 0.7260 0.4175 0.9805
O ×4 at 0.5829 0.0866 0.0331
O ×4 at 0.6567 0.7882 0.0153
O ×4 at 0.7723 0.0666 0.0245
O ×4 at 0.7600 0.8877 0.6441
O ×4 at 0.6658 0.1779 0.6289
O ×4 at 0.5597 0.9024 0.6468
O ×4 at 0.9137 0.9408 0.5890
O ×4 at 0.5861 0.4035 0.5830
O ×4 at 0.5177 0.6826 0.5804
O ×4 at 0.6015 0.5605 0.4125
O ×4 at 0.9134 0.0862 0.4165
O ×4 at 0.9877 0.8066 0.4098
O ×4 at 0.7443 0.4330 0.2547
O ×4 at 0.9149 0.3894 0.2505
O ×4 at 0.8515 0.6719 0.2552
O ×4 at 0.9307 0.5812 0.0812
O ×4 at 0.7478 0.6138 0.0830
O ×4 at 0.8240 0.3251 0.0806
O ×4 at 0.5712 0.9347 0.9187
O ×4 at 0.7430 0.9089 0.9170
O ×4 at 0.6746 0.1845 0.9255
O ×4 at 0.7621 0.0905 0.7444
O ×4 at 0.5773 0.1054 0.7469
O ×4 at 0.6592 0.8253 0.7484
Volume 245.7 Å³ per formula unit, formation energy -2.791 eV/atom

LiTiS2
Space group Fd-3m (No. 227), 64 atoms in the conventional cell, origin choice 2
Cell: a = 9.999 Å
Li ×16 at 0.0000 0.5000 0.0000
Ti ×16 at 0.2500 0.7500 0.5000
S ×32 at 0.0026 0.7474 0.5026
Volume 62.5 Å³ per formula unit, formation energy -1.589 eV/atom

CsPa3
Space group Pm-3m (No. 221), 4 atoms in the conventional cell
Cell: a = 4.781 Å
Cs ×1 at 0.5000 0.5000 0.5000
Pa ×3 at 0.5000 0.0000 0.0000
Volume 109.3 Å³ per formula unit, formation energy 1.111 eV/atom

AlHfPS2O12
Space group Cc (No. 9), 204 atoms in the conventional cell
Cell: a = 14.677 Å, b = 8.499 Å, c = 21.775 Å, β = 90.00 °
Hf ×4 at 0.4980 0.4983 0.3611
Hf ×4 at 0.8328 0.4987 0.0272
Hf ×4 at 0.1696 0.4913 0.6969
Al ×4 at 0.0030 0.0030 0.6444
Al ×4 at 0.8294 0.4894 0.3106
Al ×4 at 0.1756 0.4941 0.9803
P ×4 at 0.6475 0.6158 0.7462
P ×4 at 0.8185 0.2178 0.4139
P ×4 at 0.3175 0.6180 0.0816
S ×4 at 0.9869 0.7137 0.7490
S ×4 at 0.8647 0.1671 0.7508
S ×4 at 0.9811 0.6168 0.4157
S ×4 at 0.6984 0.6639 0.4165
S ×4 at 0.1528 0.2158 0.0833
S ×4 at 0.0351 0.6567 0.0828
O ×4 at 0.9834 0.8169 0.6958
O ×4 at 0.6034 0.5622 0.6869
O ×4 at 0.9208 0.1274 0.6981
O ×4 at 0.0002 0.1979 0.3059
O ×4 at 0.3917 0.4214 0.3057
O ×4 at 0.0805 0.9054 0.2991
O ×4 at 0.8102 0.3175 0.3565
O ×4 at 0.9408 0.5451 0.3615
O ×4 at 0.7598 0.6296 0.3659
O ×4 at 0.8422 0.6774 0.9689
O ×4 at 0.7261 0.4165 0.9731
O ×4 at 0.9145 0.3736 0.9661
O ×4 at 0.1402 0.3175 0.0302
O ×4 at 0.2752 0.5423 0.0256
O ×4 at 0.1013 0.6299 0.0345
O ×4 at 0.1612 0.6940 0.6399
O ×4 at 0.0643 0.4099 0.6418
O ×4 at 0.2550 0.4061 0.6375
O ×4 at 0.0757 0.8898 0.5869
O ×4 at 0.0179 0.1772 0.5889
O ×4 at 0.4086 0.4516 0.5963
O ×4 at 0.3985 0.6013 0.4083
O ×4 at 0.0063 0.7827 0.4037
O ×4 at 0.6058 0.6038 0.4043
O ×4 at 0.9029 0.3759 0.2528
O ×4 at 0.8701 0.6658 0.2626
O ×4 at 0.7341 0.4732 0.2589
O ×4 at 0.7380 0.6235 0.0773
O ×4 at 0.8249 0.2973 0.0736
O ×4 at 0.9490 0.5740 0.0690
O ×4 at 0.2303 0.3682 0.9254
O ×4 at 0.1945 0.6678 0.9256
O ×4 at 0.0609 0.4709 0.9346
O ×4 at 0.0650 0.6054 0.7446
O ×4 at 0.1670 0.2946 0.7438
O ×4 at 0.2687 0.6221 0.7402
Volume 226.4 Å³ per formula unit, formation energy -2.462 eV/atom

CuH8C2N2Cl4
Space group P1 (No. 1), 34 atoms in the conventional cell
Cell: a = 3.827 Å, b = 6.022 Å, c = 21.270 Å, α = 90.06 °, β = 91.05 °, γ = 90.02 °
Cu ×1 at 0.6119 0.5082 0.0065
Cu ×1 at 0.1189 0.0053 0.0055
H ×1 at 0.2860 0.1516 0.1716
H ×1 at 0.6425 0.4205 0.7633
H ×1 at 0.7785 0.8129 0.7959
H ×1 at 0.4751 0.7138 0.2078
H ×1 at 0.7298 0.4561 0.4180
H ×1 at 0.1928 0.6601 0.6164
H ×1 at 0.4202 0.0023 0.6674
H ×1 at 0.9107 0.2328 0.3393
H ×1 at 0.0514 0.6681 0.4003
H ×1 at 0.4738 0.9490 0.5327
H ×1 at 0.5647 0.2066 0.6082
H ×1 at 0.2482 0.4489 0.3189
H ×1 at 0.4344 0.5469 0.5088
H ×1 at 0.9388 0.2087 0.5236
H ×1 at 0.4078 0.4297 0.4985
H ×1 at 0.9165 0.1555 0.4923
C ×1 at 0.3508 0.9154 0.4014
C ×1 at 0.0449 0.5560 0.6488
C ×1 at 0.4711 0.0404 0.6183
C ×1 at 0.0367 0.3907 0.3476
N ×1 at 0.9276 0.5146 0.3914
N ×1 at 0.4195 0.8921 0.5766
N ×1 at 0.8858 0.4492 0.6831
N ×1 at 0.4727 0.0941 0.4022
Cl ×1 at 0.6626 0.5375 0.2142
Cl ×1 at 0.9744 0.9813 0.7843
Cl ×1 at 0.4670 0.4761 0.8123
Cl ×1 at 0.1304 0.0428 0.2149
Cl ×1 at 0.6944 0.8187 0.9466
Cl ×1 at 0.2093 0.6986 0.0674
Cl ×1 at 0.5317 0.1977 0.0681
Cl ×1 at 0.0191 0.3179 0.9476
Volume 245.0 Å³ per formula unit, formation energy -0.203 eV/atom

Bi2WO6
Space group Pca2_1 (No. 29), 36 atoms in the conventional cell
Cell: a = 5.433 Å, b = 16.330 Å, c = 5.449 Å
Bi ×4 at 0.0193 0.0775 0.0205
Bi ×4 at 0.9771 0.4224 0.0253
W ×4 at 0.4937 0.2498 0.9961
O ×4 at 0.9350 0.3594 0.4303
O ×4 at 0.2867 0.2657 0.6642
O ×4 at 0.7953 0.2336 0.7427
O ×4 at 0.9429 0.8603 0.9170
O ×4 at 0.7379 0.0001 0.7321
O ×4 at 0.7633 0.4999 0.7403
Volume 120.9 Å³ per formula unit, formation energy -1.739 eV/atom